Relaxed crystal structure (computed, ±3 kJ/mol per atom)

### SrTiO3
Space group Cc (No. 9), 20 atoms in the conventional cell
Cell: a = 9.540 Å, b = 5.500 Å, c = 5.508 Å, β = 125.16 °
Sr ×4 at 0.9970 0.7501 0.2403; neighbours 12 O at 2.62–2.90 Å
Ti ×4 at 0.2445 0.2493 0.4832; neighbours 6 O at 1.88–2.02 Å
O ×4 at 0.7516 0.5141 0.7715; neighbours 2 Ti at 1.89–2.02 Å, 4 Sr at 2.62–2.90 Å
O ×4 at 0.7540 0.0140 0.7460; neighbours 2 Ti at 1.88–2.02 Å, 4 Sr at 2.67–2.83 Å
O ×4 at 0.0029 0.7477 0.7590; neighbours 2 Ti at 1.89–2.02 Å, 4 Sr at 2.68–2.83 Å
Volume 59.1 Å³ per formula unit, formation energy −1678 kJ/mol